Mixtures of solids and their lowest-energy products at 0 K (calculated, from a machine-learned potential)

6 TiF4 + W → 6 TiF3 + WF6   −77 ± 60 kJ/mol
CaSe + BaSe: no products of lower energy found
Bi2Se3 + 2 In → 2 Bi + In2Se3   −171 ± 30 kJ/mol
LiF + TcF4: no products of lower energy found
Rh2S3 + 3 Eu → 2 Rh + 3 EuS   −1153 ± 30 kJ/mol
La2Te3 + 6 Cs → 2 La + 3 Cs2Te   −181 ± 40 kJ/mol
NiSe + HgSe: no products of lower energy found
3 SnBr4 + 4 Dy → 3 Sn + 4 DyBr3   −2033 ± 40 kJ/mol
Nd2Te3 + In: no products of lower energy found
NiO + HgO: no products of lower energy found